Crystal structures (calculated, ±1.2 kcal/mol per atom)

K2Zn3SiAs4
Space group C222 (No. 21), 20 atoms in the conventional cell
Cell: a = 5.710 Å, b = 14.129 Å, c = 5.691 Å
K ×4 at 0.2500 0.2500 0.7531
Zn ×2 at 0.0000 0.0000 0.0000
Zn ×2 at 0.0000 0.0000 0.5000
Zn ×2 at 0.5000 0.0000 0.0000
Si ×2 at 0.0000 0.5000 0.5000
As ×8 at 0.2667 0.1070 0.2669
Volume 229.6 Å³ per formula unit, formation energy -98 kcal/mol

K5SnAs3
Space group P2_1/c (No. 14), 36 atoms in the conventional cell
Cell: a = 9.158 Å, b = 8.230 Å, c = 17.647 Å, β = 121.19 °
K ×4 at 0.6627 0.1647 0.7416
K ×4 at 0.3404 0.1723 0.4202
K ×4 at 0.3997 0.0063 0.0893
K ×4 at 0.2384 0.5172 0.0762
K ×4 at 0.9516 0.9905 0.2574
Sn ×4 at 0.0105 0.3599 0.5857
As ×4 at 0.0156 0.3133 0.4356
As ×4 at 0.3013 0.2283 0.2254
As ×4 at 0.7369 0.2573 0.0799
Volume 284.4 Å³ per formula unit, formation energy -110 kcal/mol

K4Sr2SnAs4
Space group Cc (No. 9), 44 atoms in the conventional cell
Cell: a = 10.383 Å, b = 17.866 Å, c = 7.653 Å, β = 93.63 °
K ×4 at 0.2151 0.2646 0.6183
K ×4 at 0.2887 0.5735 0.8367
K ×4 at 0.7027 0.5728 0.7687
K ×4 at 0.9966 0.8534 0.8088
Sr ×4 at 0.7943 0.2662 0.6105
Sr ×4 at 0.0030 0.4760 0.6212
Sn ×4 at 0.9986 0.6654 0.5035
As ×4 at 0.9908 0.6584 0.8472
As ×4 at 0.7983 0.4070 0.8611
As ×4 at 0.2060 0.4062 0.9169
As ×4 at 0.0059 0.1976 0.8931
Volume 354.2 Å³ per formula unit, formation energy -201 kcal/mol